# Reaction energies between solids at 0 K (calculated, machine-learned potential)

CsF + SrF2 = CsSrF3   10 ± 4 kJ/mol
3 Na2Se + FeSe = Na6FeSe4   −22 ± 30 kJ/mol
ZrSe2 + EuSe = EuZrSe3   −2 ± 14 kJ/mol